# Crystal structures of Ba2MgMo4Se4O22 (calculated, from a machine-learned potential, ±20 kJ/mol)

a) P1, 485.0 Å³ per formula unit, energy above the lowest 24.0 kJ/mol; a = 7.531 Å, b = 7.910 Å, c = 9.039 Å, α = 115.7 °, β = 91.2 °, γ = 91.4 °
   Ba: 9 to 10 O at 2.60–3.38 Å
   Mg: 5 O at 1.96–2.31 Å
   Mo: 6 O at 1.70–2.31 Å
   Se: 3 O at 1.67–1.75 Å
   O: 1 to 2 Mo at 1.70–2.31 Å, 0 to 2 Ba at 2.60–3.38 Å, 0 to 1 Se at 1.67–1.75 Å, 0 to 1 Mg at 1.96–2.31 Å

b) P1, 489.2 Å³ per formula unit, energy above the lowest 64.3 kJ/mol; a = 7.776 Å, b = 7.958 Å, c = 8.858 Å, α = 63.3 °, β = 89.3 °, γ = 87.2 °
   Ba: 10 O at 2.64–3.51 Å
   Mg: 6 O at 1.95–2.23 Å
   Mo: 6 O at 1.71–2.20 Å
   Se: 3 O at 1.68–1.71 Å
   O: 1 to 2 Mo at 1.71–2.20 Å, 0 to 1 Mg at 1.95–2.23 Å, 0 to 2 Ba at 2.64–3.51 Å, 0 to 1 Se at 1.68–1.71 Å

c) P1, 485.0 Å³ per formula unit, energy above the lowest 0.0 kJ/mol; a = 7.572 Å, b = 7.833 Å, c = 8.966 Å, α = 89.3 °, β = 65.8 °, γ = 88.8 °
   Ba: 10 O at 2.66–3.37 Å
   Mg: 5 O at 1.97–2.20 Å
   Mo: 6 O at 1.70–2.35 Å
   Se: 3 O at 1.68–1.74 Å
   O: 1 to 2 Mo at 1.70–2.35 Å, 0 to 2 Ba at 2.66–3.37 Å, 0 to 1 Se at 1.68–1.74 Å, 0 to 1 Mg at 1.97–2.20 Å

d) P1, 492.2 Å³ per formula unit, energy above the lowest 53.3 kJ/mol; a = 7.810 Å, b = 7.873 Å, c = 8.840 Å, α = 90.5 °, β = 115.1 °, γ = 90.5 °
   Ba: 10 O at 2.65–3.29 Å
   Mg: 4 O at 1.90–2.13 Å
   Mo: 6 O at 1.69–2.32 Å
   Se: 3 O at 1.68–1.72 Å
   O: 1 to 2 Mo at 1.69–2.32 Å, 0 to 1 Mg at 1.90–2.13 Å, 0 to 2 Ba at 2.65–3.29 Å, 0 to 1 Se at 1.68–1.72 Å

e) P1, 482.0 Å³ per formula unit, energy above the lowest 25.4 kJ/mol; a = 7.672 Å, b = 7.852 Å, c = 8.829 Å, α = 87.8 °, β = 65.1 °, γ = 87.6 °
   Ba: 9 to 10 O at 2.63–3.17 Å
   Mg: 4 O at 1.94–2.18 Å
   Mo: 6 O at 1.70–2.42 Å
   Se: 3 O at 1.67–1.74 Å
   O: 1 to 2 Mo at 1.70–2.42 Å, 0 to 2 Ba at 2.63–3.17 Å, 0 to 1 Se at 1.67–1.74 Å, 0 to 1 Mg at 1.94–2.18 Å

f) Cm, 490.7 Å³ per formula unit, energy above the lowest 112.0 kJ/mol; a = 8.256 Å, b = 15.017 Å, c = 7.919 Å, β = 91.5 °
   Ba: 8 to 9 O at 2.60–3.21 Å
   Mg: 5 O at 1.96–2.17 Å
   Mo: 6 O at 1.71–2.32 Å
   Se: 3 O at 1.67–1.80 Å
   O: 1 to 2 Mo at 1.71–2.32 Å, 0 to 1 Ba at 2.60–3.21 Å, 0 to 1 Mg at 1.96–2.17 Å, 0 to 1 Se at 1.67–1.80 Å

---

# Crystal structures of Ba2MgNb6N2O14 (±4 kcal/mol)

a) Pm, 332.6 Å³ per formula unit, energy above the lowest 0.0 kcal/mol; a = 9.105 Å, b = 4.017 Å, c = 9.560 Å, β = 108.0 °
   Ba: 9 to 12 O at 2.62–3.55 Å, 0 to 3 N at 3.07–3.63 Å
   Mg: 6 O at 2.01–2.41 Å
   Nb: 0 to 3 N at 1.83–2.22 Å, 3 to 6 O at 1.80–2.40 Å
   N: 2 to 4 Nb at 1.83–2.22 Å, 1 to 2 Ba at 3.07–3.63 Å
   O: 1 to 4 Nb at 1.80–2.40 Å, 0 to 3 Ba at 2.62–3.55 Å, 0 to 2 Mg at 2.01–2.41 Å
b) Cm, 356.5 Å³ per formula unit, energy above the lowest 28.9 kcal/mol; a = 20.293 Å, b = 3.966 Å, c = 8.859 Å, β = 90.3 °
   Ba: 7 to 8 O at 2.63–3.54 Å
   Mg: 4 O at 1.99–2.02 Å, 1 N at 2.06 Å
   Nb: 3 to 6 O at 1.78–2.49 Å, 0 to 3 N at 1.90–2.27 Å
   N: 2 to 4 Nb at 1.90–2.27 Å, 0 to 1 Mg at 2.06 Å
   O: 1 to 4 Nb at 1.78–2.49 Å, 0 to 2 Ba at 2.63–3.54 Å, 0 to 2 Mg at 1.99–2.02 Å
c) Cm, 357.1 Å³ per formula unit, energy above the lowest 19.7 kcal/mol; a = 20.318 Å, b = 3.959 Å, c = 8.879 Å, β = 91.0 °
   Ba: 7 to 10 O at 2.64–3.63 Å
   Mg: 4 O at 1.97–2.02 Å, 1 N at 2.04 Å
   Nb: 3 to 6 O at 1.78–2.59 Å, 0 to 3 N at 1.83–2.35 Å
   N: 0 to 1 Mg at 2.04 Å, 2 to 4 Nb at 1.83–2.35 Å
   O: 1 to 4 Nb at 1.78–2.59 Å, 0 to 4 Ba at 2.64–3.63 Å, 0 to 2 Mg at 1.97–2.02 Å

---

# Crystal structures of Ba2MgNbVO6 (±7 meV/atom)

1) Cm, 169.1 Å³ per formula unit, energy above the lowest 0 meV/atom
   Ba: 9 O at 2.68–3.29 Å
   Mg: 3 O at 1.95 Å
   Nb: 6 O at 1.95–2.09 Å
   V: 3 O at 1.87 Å
   O: 0 to 1 V at 1.87 Å, 1 Nb at 1.95–2.09 Å, 3 Ba at 2.68–3.29 Å, 0 to 1 Mg at 1.95 Å

2) Immm, 154.0 Å³ per formula unit, energy above the lowest 86 meV/atom
   Ba: 12 O at 2.77–3.43 Å
   Mg: 4 O at 1.97 Å
   Nb: 6 O at 2.04–2.07 Å
   V: 6 O at 2.05–2.50 Å
   O: 0 to 1 Mg at 1.97 Å, 1 V at 2.05–2.50 Å, 1 Nb at 2.04–2.07 Å, 4 Ba at 2.77–3.43 Å